# Reactions of solids, 0 K (computed)

Cs2Te + MgO ⟶ Cs2O + MgTe   4.27 ± 0.15 eV
3 ZnTe + La2S3 ⟶ 3 ZnS + La2Te3   0.67 ± 0.3 eV
3 Rb2O + 2 LaF3 ⟶ 6 RbF + La2O3   -7.42 ± 0.3 eV